Crystal structure (calculated, ±0.03 eV per atom)

### Ba2PrHfO6
Space group Pn-3 (No. 201), 40 atoms in the conventional cell, origin choice 2
Cell: a = 8.542 Å
Ba ×2 at 0.2500 0.2500 0.2500; neighbours 12 O at 3.02 Å
Ba ×6 at 0.7500 0.7500 0.2500; neighbours 12 O at 2.82–3.22 Å
Pr ×4 at 0.0000 0.0000 0.0000; neighbours 6 O at 2.21 Å
Hf ×4 at 0.5000 0.5000 0.5000; neighbours 6 O at 2.08 Å
O ×24 at 0.9838 0.0174 0.2573; neighbours 1 Hf at 2.08 Å, 1 Pr at 2.21 Å, 4 Ba at 2.82–3.22 Å
Volume 155.8 Å³ per formula unit, formation energy -34.68 eV per formula unit
Same arrangement of atoms: Ba2CeNbO6, Ba2CeZrO6, Ba2GdWO6, Ba2EuBiO6


Crystal structures

KPtNCl3
Space group Cmcm (No. 63), 24 atoms in the conventional cell
Cell: a = 4.057 Å, b = 15.629 Å, c = 9.488 Å
K ×4 at 0.0000 0.0000 0.5000
Pt ×4 at 0.5000 0.1733 0.2500
N ×4 at 0.5000 0.2836 0.2500
Cl ×4 at 0.5000 0.0155 0.2500
Cl ×8 at 0.5000 0.1576 0.4911
Volume 150.4 Å³ per formula unit, formation energy -2.02 eV per formula unit

HoTiO3
Space group Pnma (No. 62), 20 atoms in the conventional cell
Cell: a = 5.715 Å, b = 7.537 Å, c = 5.288 Å
Ho ×4 at 0.4239 0.2500 0.9746
Ti ×4 at 0.0000 0.5000 0.0000
O ×4 at 0.9560 0.7500 0.8761
O ×8 at 0.6903 0.4417 0.8115
Volume 56.9 Å³ per formula unit, formation energy -17.73 eV per formula unit

Li6Cr5Ti7O24
Space group P1 (No. 1), 42 atoms in the conventional cell
Cell: a = 5.860 Å, b = 5.867 Å, c = 13.105 Å, α = 77.12 °, β = 77.19 °, γ = 89.88 °
Li ×1 at 0.2937 0.5405 0.4167
Li ×1 at 0.7088 0.4603 0.5817
Li ×1 at 0.6262 0.8735 0.7515
Li ×1 at 0.0383 0.7927 0.9166
Li ×1 at 0.9625 0.2069 0.0834
Li ×1 at 0.3725 0.1267 0.2498
Ti ×1 at 0.1731 0.6679 0.6624
Ti ×1 at 0.1675 0.1654 0.6646
Ti ×1 at 0.8333 0.3380 0.8369
Ti ×1 at 0.4959 0.9964 0.0008
Ti ×1 at 0.1653 0.6575 0.1679
Ti ×1 at 0.8265 0.3313 0.3368
Ti ×1 at 0.8296 0.8359 0.3344
Cr ×1 at 0.9988 1.0000 0.4998
Cr ×1 at 0.5006 0.0001 0.5001
Cr ×1 at 0.3353 0.3324 0.8337
Cr ×1 at 0.5004 0.5007 0.9996
Cr ×1 at 0.6666 0.6685 0.1656
O ×1 at 0.7535 0.2317 0.4917
O ×1 at 0.7548 0.7774 0.4906
O ×1 at 0.2437 0.2230 0.5112
O ×1 at 0.2450 0.7653 0.5104
O ×1 at 0.3938 0.9183 0.6613
O ×1 at 0.9475 0.9187 0.6609
O ×1 at 0.9380 0.4129 0.6748
O ×1 at 0.3868 0.4125 0.6731
O ×1 at 0.0851 0.5634 0.8242
O ×1 at 0.0851 0.1133 0.8237
O ×1 at 0.5851 0.1034 0.8419
O ×1 at 0.5851 0.5533 0.8400
O ×1 at 0.7335 0.2515 0.9912
O ×1 at 0.2815 0.2507 0.9916
O ×1 at 0.2687 0.7499 0.0076
O ×1 at 0.7196 0.7512 0.0067
O ×1 at 0.4175 0.8996 0.1566
O ×1 at 0.4176 0.4470 0.1584
O ×1 at 0.9167 0.8874 0.1755
O ×1 at 0.9160 0.4367 0.1748
O ×1 at 0.6102 0.5890 0.3250
O ×1 at 0.0667 0.5889 0.3239
O ×1 at 0.5991 0.0801 0.3412
O ×1 at 0.0541 0.0802 0.3413
Volume 427.7 Å³ per formula unit, formation energy -119.22 eV per formula unit